# Crystal structures (calculated, machine-learned potential, ±0.05 eV/atom)

### PmSm3
Space group P6_3/mmc (No. 194), 8 atoms in the conventional cell
Cell: a = 7.199 Å, c = 5.784 Å
Pm ×2 at 0.3333 0.6667 0.7500
Sm ×6 at 0.1668 0.3335 0.2500
Volume 129.8 Å³ per formula unit, formation energy 0.008 eV/atom
Same arrangement of atoms: YbPu3, CrTl3, PmHo3, Na3Ca

### RhGa3
Space group P4_2/mnm (No. 136), 16 atoms in the conventional cell
Cell: a = 6.480 Å, c = 6.486 Å
Ga ×4 at 0.0000 0.5000 0.5000
Ga ×8 at 0.3567 0.6433 0.2529
Rh ×4 at 0.1580 0.8420 0.5000
Volume 68.1 Å³ per formula unit, formation energy -0.475 eV/atom
Same arrangement of atoms: IrGa3, RuGa3, FeGa3

### MgNb2I6O2
Space group P1 (No. 1), 11 atoms in the conventional cell
Cell: a = 3.905 Å, b = 7.645 Å, c = 10.951 Å, α = 83.72 °, β = 79.98 °, γ = 75.23 °
Mg ×1 at 0.4807 0.2929 0.7784
Nb ×1 at 0.0934 0.9663 0.8748
Nb ×1 at 0.8653 0.0519 0.1778
I ×1 at 0.3171 0.6731 0.7195
I ×1 at 0.1288 0.7175 0.0726
I ×1 at 0.8880 0.8473 0.3974
I ×1 at 0.8716 0.3234 0.9714
I ×1 at 0.6889 0.3543 0.3137
I ×1 at 0.1145 0.1776 0.6221
O ×1 at 0.4087 0.0583 0.1560
O ×1 at 0.5796 0.0123 0.8608
Volume 310.5 Å³ per formula unit, formation energy -1.232 eV/atom

### MgIn3
Space group P6_3/mmc (No. 194), 8 atoms in the conventional cell
Cell: a = 6.416 Å, c = 5.400 Å
Mg ×2 at 0.3333 0.6667 0.7500
In ×6 at 0.3350 0.1675 0.7500
Volume 96.3 Å³ per formula unit, formation energy -0.040 eV/atom
Same arrangement of atoms: Li3Ag, MoRe3, LiAg3, CeEu3

### LiH2PO4
Space group Pna2_1 (No. 33), 32 atoms in the conventional cell
Cell: a = 6.216 Å, b = 7.577 Å, c = 6.846 Å
Li ×4 at 0.5105 0.2673 0.5039
P ×4 at 0.7048 0.9288 0.6771
H ×4 at 0.5531 0.8569 0.3916
H ×4 at 0.4727 0.4003 0.0694
O ×4 at 0.2327 0.6856 0.8531
O ×4 at 0.5671 0.4993 0.1059
O ×4 at 0.4350 0.9116 0.1954
O ×4 at 0.1237 0.6972 0.5090
Volume 80.6 Å³ per formula unit, formation energy -2.062 eV/atom

### K3Mo
Space group Pm-3m (No. 221), 4 atoms in the conventional cell
Cell: a = 5.824 Å
K ×3 at 0.0000 0.5000 0.5000
Mo ×1 at 0.0000 0.0000 0.0000
Volume 197.6 Å³ per formula unit, formation energy 1.215 eV/atom
Same arrangement of atoms: Ni3Zn, Zn3Tl, Ni3Bi, Rb3Cr

### Ba5Ni4Er8O21
Space group I4/m (No. 87), 76 atoms in the conventional cell
Cell: a = 13.580 Å, c = 5.645 Å
Ba ×8 at 0.0387 0.3617 0.5000
Ba ×2 at 0.5000 0.5000 0.5000
Er ×8 at 0.8336 0.7505 0.0000
Er ×8 at 0.6440 0.5879 0.0000
Ni ×8 at 0.2551 0.4592 0.5000
O ×16 at 0.2407 0.3530 0.7456
O ×2 at 0.0000 0.0000 0.5000
O ×8 at 0.9616 0.6314 0.0000
O ×16 at 0.9518 0.8219 0.2498
Volume 520.5 Å³ per formula unit, formation energy -3.146 eV/atom
Same arrangement of atoms: Ba5Zn4Er8O21, Ba5Ho8Mn4O21, Ba5Gd8Mn4O21, Ba5Zn4Eu8O21

### Ca3Fe4Ta6O24
Space group P-1 (No. 2), 37 atoms in the conventional cell
Cell: a = 7.610 Å, b = 8.400 Å, c = 8.843 Å, α = 105.13 °, β = 104.07 °, γ = 106.66 °
Ca ×1 at 0.0000 0.5000 0.5000
Ca ×2 at 0.3147 0.3561 0.7634
Ta ×2 at 0.7905 0.3003 0.7589
Ta ×2 at 0.8989 0.9360 0.6301
Ta ×2 at 0.4075 0.7879 0.9675
Fe ×2 at 0.3911 0.9545 0.6239
Fe ×2 at 0.0865 0.2129 0.0130
O ×2 at 0.8250 0.7003 0.5170
O ×2 at 0.2376 0.5958 0.7821
O ×2 at 0.7471 0.2856 0.5320
O ×2 at 0.6550 0.9890 0.6022
O ×2 at 0.6326 0.7213 0.9875
O ×2 at 0.4691 0.7736 0.2271
O ×2 at 0.1553 0.0146 0.6028
O ×2 at 0.0437 0.0709 0.1536
O ×2 at 0.5655 0.0559 0.1548
O ×2 at 0.1482 0.4623 0.1434
O ×2 at 0.0187 0.2303 0.7788
O ×2 at 0.1872 0.7949 0.0465
Volume 490.9 Å³ per formula unit, formation energy -2.754 eV/atom